## Crystal structures of KMg6SiO8 (calculated, machine-learned potential, ±2 kcal/mol)

A) Pm, 201.2 Å³ per formula unit, energy above the lowest 0.0 kcal/mol
   K: 6 O at 2.47–3.10 Å
   Mg: 4 O at 1.92–2.19 Å
   Si: 4 O at 1.63–1.68 Å
   O: 0 to 1 Si at 1.63–1.68 Å, 2 to 4 Mg at 1.92–2.19 Å, 0 to 2 K at 2.47–3.10 Å
B) Cm, 189.5 Å³ per formula unit, energy above the lowest 9.6 kcal/mol
   K: 5 O at 2.48–3.03 Å
   Mg: 5 to 6 O at 1.95–2.38 Å
   Si: 3 O at 1.61–1.81 Å
   O: 1 to 6 Mg at 1.95–2.38 Å, 0 to 2 K at 2.48–3.03 Å, 0 to 1 Si at 1.61–1.81 Å